Relaxed crystal structures (computed, ±0.03 eV/atom)

Li4ScFe3Si8O24
Space group P2 (No. 3), 40 atoms in the conventional cell
Cell: a = 5.291 Å, b = 8.728 Å, c = 9.256 Å, β = 102.36 °
Li ×1 at 0.5000 0.7567 0.5000; neighbours 4 O at 2.04–2.11 Å
Li ×1 at 0.0000 0.2480 0.0000; neighbours 4 O at 2.02–2.11 Å
Li ×1 at 0.0000 0.2489 0.5000; neighbours 4 O at 2.01–2.11 Å
Li ×1 at 0.5000 0.7529 0.0000; neighbours 4 O at 2.00–2.10 Å
Sc ×1 at 0.5000 0.4003 0.5000; neighbours 6 O at 2.00–2.19 Å
Fe ×1 at 0.0000 0.8980 0.0000; neighbours 6 O at 1.91–2.12 Å
Fe ×1 at 0.0000 0.6056 0.5000; neighbours 6 O at 1.91–2.15 Å
Fe ×1 at 0.5000 0.1031 0.0000; neighbours 6 O at 1.92–2.15 Å
Si ×2 at 0.2796 0.0855 0.2966; neighbours 4 O at 1.59–1.64 Å
Si ×2 at 0.7823 0.5913 0.8001; neighbours 4 O at 1.60–1.64 Å
Si ×2 at 0.2192 0.9092 0.7027; neighbours 4 O at 1.60–1.63 Å
Si ×2 at 0.7220 0.4119 0.2001; neighbours 4 O at 1.60–1.63 Å
O ×2 at 0.2761 0.2524 0.3657; neighbours 1 Si at 1.59 Å, 1 Sc at 2.00 Å, 1 Li at 2.11 Å
O ×2 at 0.7817 0.7581 0.8713; neighbours 1 Si at 1.60 Å, 1 Fe at 1.91 Å, 1 Li at 2.10 Å
O ×2 at 0.2207 0.7418 0.6319; neighbours 1 Si at 1.60 Å, 1 Fe at 1.91 Å, 1 Li at 2.11 Å
O ×2 at 0.7166 0.2441 0.1292; neighbours 1 Si at 1.60 Å, 1 Fe at 1.92 Å, 1 Li at 2.11 Å
O ×2 at 0.5597 0.0052 0.3560; neighbours 2 Si at 1.62 Å
O ×2 at 0.0587 0.5078 0.8599; neighbours 2 Si at 1.62 Å
O ×2 at 0.9384 0.9874 0.6441; neighbours 2 Si at 1.62 Å
O ×2 at 0.4428 0.4946 0.1455; neighbours 2 Si at 1.62 Å
O ×2 at 0.2180 0.0814 0.1156; neighbours 1 Si at 1.64 Å, 1 Li at 2.02 Å, 2 Fe at 2.02–2.12 Å
O ×2 at 0.7230 0.5896 0.6193; neighbours 1 Si at 1.64 Å, 1 Fe at 2.02 Å, 1 Li at 2.04 Å, 1 Sc at 2.19 Å
O ×2 at 0.2821 0.9164 0.8833; neighbours 1 Si at 1.63 Å, 1 Li at 2.00 Å, 2 Fe at 2.03–2.15 Å
O ×2 at 0.7921 0.4165 0.3806; neighbours 1 Si at 1.63 Å, 1 Li at 2.01 Å, 1 Sc at 2.09 Å, 1 Fe at 2.15 Å
Volume 417.5 Å³ per formula unit, formation energy −2.873 eV/atom

---

LiFeSe4O10
Space group Pnc2 (No. 30), 32 atoms in the conventional cell
Cell: a = 5.933 Å, b = 6.739 Å, c = 10.263 Å
Li ×2 at 0.0000 0.0000 0.7219; neighbours 6 O at 2.10–2.16 Å
Fe ×2 at 0.5000 0.0000 0.6005; neighbours 6 O at 1.99–2.04 Å
Se ×4 at 0.2222 0.1289 0.9998; neighbours 3 O at 1.64–1.83 Å
Se ×4 at 0.7244 0.3664 0.8100; neighbours 3 O at 1.68–1.81 Å
O ×2 at 0.0000 0.0000 0.0896; neighbours 2 Se at 1.83 Å
O ×2 at 0.5000 0.5000 0.7287; neighbours 2 Se at 1.81 Å
O ×4 at 0.0889 0.2025 0.8682; neighbours 1 Se at 1.64 Å, 1 Li at 2.10 Å
O ×4 at 0.2219 0.3345 0.0953; neighbours 1 Se at 1.70 Å, 1 Fe at 1.99 Å, 1 Li at 2.16 Å
O ×4 at 0.6034 0.3158 0.9540; neighbours 1 Se at 1.68 Å, 1 Fe at 2.04 Å
O ×4 at 0.6882 0.1513 0.7306; neighbours 1 Se at 1.68 Å, 1 Fe at 2.02 Å, 1 Li at 2.11 Å
Volume 205.2 Å³ per formula unit, formation energy −1.172 eV/atom

---

LiFeSiO4
Space group Cc (No. 9), 28 atoms in the conventional cell
Cell: a = 5.107 Å, b = 9.505 Å, c = 8.581 Å, β = 90.10 °
Li ×4 at 0.5383 0.3200 0.5069; neighbours 3 O at 1.86 Å
Fe ×4 at 0.5324 0.1629 0.8172; neighbours 4 O at 1.81–1.88 Å
Si ×4 at 0.5332 0.1754 0.1940; neighbours 4 O at 1.60–1.63 Å
O ×4 at 0.4961 0.0186 0.2587; neighbours 1 Si at 1.60 Å, 1 Fe at 1.81 Å
O ×4 at 0.4032 0.1882 0.0208; neighbours 1 Si at 1.63 Å, 1 Li at 1.87 Å, 1 Fe at 1.88 Å
O ×4 at 0.3876 0.2854 0.3116; neighbours 1 Si at 1.63 Å, 1 Li at 1.87 Å, 1 Fe at 1.88 Å
O ×4 at 0.3428 0.2836 0.6848; neighbours 1 Si at 1.63 Å, 1 Li at 1.86 Å, 1 Fe at 1.88 Å
Volume 104.1 Å³ per formula unit, formation energy −2.425 eV/atom

---

Li2FeSi3O8
Space group P1 (No. 1), 28 atoms in the conventional cell
Cell: a = 6.380 Å, b = 6.576 Å, c = 9.390 Å, α = 108.72 °, β = 98.31 °, γ = 102.41 °
Li ×1 at 0.1945 0.1223 0.2947; neighbours 4 O at 1.92–2.40 Å
Li ×1 at 0.7479 0.8758 0.7631; neighbours 3 O at 1.90–2.01 Å
Li ×1 at 0.3586 0.4373 0.8589; neighbours 3 O at 1.93–2.02 Å
Li ×1 at 0.0455 0.5611 0.6275; neighbours 4 O at 1.96–2.29 Å
Fe ×1 at 0.5672 0.3579 0.5835; neighbours 4 O at 1.95 Å
Fe ×1 at 0.3057 0.9835 0.9031; neighbours 4 O at 1.96–2.19 Å
Si ×1 at 0.1236 0.3977 0.1009; neighbours 4 O at 1.59–1.64 Å
Si ×1 at 0.3912 0.6461 0.4089; neighbours 4 O at 1.60–1.64 Å
Si ×1 at 0.7927 0.0097 0.0949; neighbours 4 O at 1.58–1.64 Å
Si ×1 at 0.1668 0.9714 0.5937; neighbours 4 O at 1.59–1.66 Å
Si ×1 at 0.7861 0.0179 0.4123; neighbours 4 O at 1.59–1.64 Å
Si ×1 at 0.9464 0.6227 0.9127; neighbours 4 O at 1.59–1.65 Å
O ×1 at 0.9859 0.2477 0.1849; neighbours 2 Si at 1.64 Å, 1 Li at 2.03 Å
O ×1 at 0.2637 0.6300 0.2416; neighbours 2 Si at 1.62 Å
O ×1 at 0.2837 0.2859 0.0064; neighbours 1 Si at 1.59 Å, 1 Fe at 1.96 Å, 1 Li at 2.00 Å
O ×1 at 0.9637 0.8568 0.0534; neighbours 2 Si at 1.64 Å, 1 Li at 2.40 Å
O ×1 at 0.2568 0.7456 0.5388; neighbours 2 Si at 1.64–1.66 Å, 1 Li at 2.06 Å
O ×1 at 0.9297 0.4349 0.9896; neighbours 2 Si at 1.61 Å
O ×1 at 0.4060 0.4066 0.4085; neighbours 1 Si at 1.60 Å, 1 Li at 1.92 Å, 1 Fe at 1.96 Å
O ×1 at 0.0287 0.9694 0.4287; neighbours 2 Si at 1.64–1.66 Å, 1 Li at 2.11 Å
O ×1 at 0.6208 0.9884 0.9479; neighbours 1 Si at 1.58 Å, 1 Fe at 1.98 Å, 1 Li at 2.01 Å
O ×1 at 0.3551 0.2030 0.6706; neighbours 1 Si at 1.59 Å, 1 Li at 1.93 Å, 1 Fe at 1.95 Å
O ×1 at 0.6255 0.8388 0.4636; neighbours 2 Si at 1.63 Å
O ×1 at 0.7322 0.5831 0.7856; neighbours 1 Si at 1.59 Å, 1 Fe at 1.96 Å, 1 Li at 1.99 Å
O ×1 at 0.6838 0.9607 0.2303; neighbours 2 Si at 1.62 Å
O ×1 at 0.0279 0.9226 0.7129; neighbours 1 Si at 1.59 Å, 2 Li at 1.90–2.29 Å, 1 Fe at 2.19 Å
O ×1 at 0.8236 0.2724 0.5170; neighbours 1 Si at 1.59 Å, 1 Li at 1.96 Å, 1 Fe at 1.96 Å
O ×1 at 0.1745 0.6506 0.8539; neighbours 1 Si at 1.62 Å, 2 Li at 2.01 Å, 1 Fe at 2.04 Å
Volume 177.3 Å³ per formula unit, formation energy −2.714 eV/atom

---

LiFeSiO4
Space group P-1 (No. 2), 28 atoms in the conventional cell
Cell: a = 5.791 Å, b = 6.338 Å, c = 9.240 Å, α = 77.26 °, β = 88.75 °, γ = 80.25 °
Li ×2 at 0.5763 0.8804 0.7455; neighbours 4 O at 1.90–2.21 Å
Li ×2 at 0.4221 0.6343 0.3288; neighbours 3 O at 1.85–1.94 Å
Fe ×2 at 0.0024 0.9332 0.2896; neighbours 5 O at 1.93–1.99 Å
Fe ×2 at 0.8029 0.6354 0.0745; neighbours 5 O at 1.86–2.01 Å
Si ×2 at 0.1410 0.7094 0.6194; neighbours 4 O at 1.62–1.64 Å
Si ×2 at 0.2799 0.8310 0.0054; neighbours 4 O at 1.62–1.64 Å
O ×2 at 0.5379 0.7392 0.9524; neighbours 1 Si at 1.62 Å, 1 Fe at 1.86 Å, 1 Li at 1.95 Å
O ×2 at 0.2822 0.9022 0.6452; neighbours 1 Si at 1.64 Å, 1 Li at 1.93 Å, 1 Fe at 1.95 Å
O ×2 at 0.8851 0.8043 0.6782; neighbours 1 Si at 1.63 Å, 1 Li at 1.90 Å, 1 Fe at 1.97 Å
O ×2 at 0.8212 0.9346 0.1084; neighbours 1 Si at 1.64 Å, 2 Fe at 1.99–2.01 Å
O ×2 at 0.1152 0.6502 0.9898; neighbours 1 Si at 1.64 Å, 2 Fe at 1.96–2.01 Å
O ×2 at 0.1472 0.6963 0.4457; neighbours 1 Si at 1.62 Å, 1 Fe at 1.93 Å, 1 Li at 1.94 Å
O ×2 at 0.2878 0.8587 0.1749; neighbours 1 Si at 1.62 Å, 2 Li at 1.85–2.21 Å, 1 Fe at 1.99 Å
O ×2 at 0.7388 0.5280 0.2791; neighbours 1 Si at 1.64 Å, 1 Fe at 1.91 Å, 1 Li at 1.93 Å
Volume 81.5 Å³ per formula unit, formation energy −2.425 eV/atom

---

Li2FeSiO4
Space group Pna2_1 (No. 33), 32 atoms in the conventional cell
Cell: a = 10.873 Å, b = 4.949 Å, c = 6.169 Å
Li ×4 at 0.5935 0.7939 0.9557; neighbours 4 O at 1.89–2.01 Å
Li ×4 at 0.6736 0.3002 0.7073; neighbours 4 O at 1.95–2.01 Å
Fe ×4 at 0.5830 0.7946 0.4676; neighbours 4 O at 1.96–2.07 Å
Si ×4 at 0.6636 0.3078 0.2088; neighbours 4 O at 1.63 Å
O ×4 at 0.5965 0.1977 0.9880; neighbours 1 Si at 1.64 Å, 1 Fe at 1.96 Å, 2 Li at 1.99–2.01 Å
O ×4 at 0.5902 0.2095 0.4265; neighbours 1 Si at 1.64 Å, 2 Li at 2.01 Å, 1 Fe at 2.07 Å
O ×4 at 0.6636 0.6373 0.2070; neighbours 1 Si at 1.63 Å, 2 Li at 1.89–1.95 Å, 1 Fe at 1.99 Å
O ×4 at 0.6948 0.6970 0.7093; neighbours 1 Si at 1.63 Å, 2 Li at 1.94–1.98 Å, 1 Fe at 1.98 Å
Volume 83.0 Å³ per formula unit, formation energy −2.512 eV/atom

---

Li3Fe2Si2O8
Space group P1 (No. 1), 15 atoms in the conventional cell
Cell: a = 4.957 Å, b = 5.282 Å, c = 6.393 Å, α = 88.91 °, β = 89.66 °, γ = 89.65 °
Li ×1 at 0.4972 0.1736 0.9971; neighbours 4 O at 1.90–2.13 Å
Li ×1 at 0.9956 0.8145 0.4967; neighbours 4 O at 1.87–2.08 Å
Li ×1 at 0.0034 0.3500 0.2420; neighbours 4 O at 1.93–2.16 Å
Fe ×1 at 0.9973 0.8269 0.9785; neighbours 4 O at 1.93–2.04 Å
Fe ×1 at 0.5004 0.1695 0.5008; neighbours 4 O at 1.84–1.93 Å
Si ×1 at 0.9943 0.3247 0.7502; neighbours 4 O at 1.59–1.67 Å
Si ×1 at 0.4915 0.6832 0.2436; neighbours 4 O at 1.60–1.66 Å
O ×1 at 0.1032 0.1945 0.9683; neighbours 1 Si at 1.64 Å, 2 Li at 1.97–2.01 Å, 1 Fe at 2.01 Å
O ×1 at 0.6711 0.2672 0.7415; neighbours 1 Si at 1.63 Å, 1 Fe at 1.84 Å, 1 Li at 1.90 Å
O ×1 at 0.0602 0.6196 0.7379; neighbours 1 Si at 1.59 Å, 1 Li at 1.87 Å, 1 Fe at 1.93 Å
O ×1 at 0.1199 0.1844 0.5393; neighbours 1 Si at 1.67 Å, 1 Fe at 1.90 Å, 2 Li at 2.08–2.16 Å
O ×1 at 0.6054 0.8399 0.4434; neighbours 1 Si at 1.64 Å, 1 Fe at 1.86 Å, 1 Li at 1.97 Å
O ×1 at 0.1631 0.6831 0.2463; neighbours 1 Si at 1.63 Å, 2 Li at 1.93 Å, 1 Fe at 2.04 Å
O ×1 at 0.5976 0.3845 0.2654; neighbours 1 Si at 1.66 Å, 1 Fe at 1.93 Å, 2 Li at 2.02–2.13 Å
O ×1 at 0.6018 0.8240 0.0362; neighbours 1 Si at 1.60 Å, 1 Li at 1.93 Å, 1 Fe at 1.99 Å
Volume 167.4 Å³ per formula unit, formation energy −2.471 eV/atom

---

LiFeSiO4
Space group P2_1/c (No. 14), 28 atoms in the conventional cell
Cell: a = 4.992 Å, b = 10.573 Å, c = 8.010 Å, β = 128.01 °
Li ×4 at 0.1927 0.3375 0.5254; neighbours 4 O at 1.95–2.05 Å
Fe ×4 at 0.9569 0.0833 0.2858; neighbours 4 O at 1.86 Å
Si ×4 at 0.6924 0.3284 0.0293; neighbours 4 O at 1.62 Å
O ×4 at 0.3807 0.8903 0.6822; neighbours 1 Si at 1.63 Å, 1 Fe at 1.88 Å, 1 Li at 2.05 Å
O ×4 at 0.6591 0.6726 0.9992; neighbours 1 Si at 1.62 Å, 1 Fe at 1.86 Å, 1 Li at 1.95 Å
O ×4 at 0.1691 0.6845 0.4437; neighbours 1 Si at 1.63 Å, 1 Fe at 1.87 Å, 1 Li at 1.98 Å
O ×4 at 0.9740 0.4133 0.2381; neighbours 1 Si at 1.64 Å, 1 Fe at 1.86 Å, 1 Li at 2.01 Å
Volume 83.3 Å³ per formula unit, formation energy −2.446 eV/atom